MgMn8O13F3 polymorphs (calculated, machine-learned potential, ±7 meV/atom)

A) P1, 254.4 Å³ per formula unit, energy above the lowest 39 meV/atom; a = 5.565 Å, b = 6.611 Å, c = 6.966 Å, α = 93.5 °, β = 96.0 °, γ = 90.9 °
   Mg: 1 F at 1.89 Å, 5 O at 1.95–2.08 Å
   Mn: 4 to 5 O at 1.80–2.33 Å, 0 to 2 F at 1.88–2.18 Å, 0 to 2 Mn at 2.77–2.80 Å
   O: 2 to 3 Mn at 1.80–2.33 Å, 0 to 1 Mg at 1.95–2.08 Å
   F: 2 to 3 Mn at 1.88–2.18 Å, 0 to 1 Mg at 1.89 Å
B) P1, 250.3 Å³ per formula unit, energy above the lowest 13 meV/atom; a = 5.594 Å, b = 6.534 Å, c = 6.888 Å, α = 94.3 °, β = 94.2 °, γ = 91.2 °
   Mg: 6 O at 1.93–2.19 Å
   Mn: 4 to 5 O at 1.82–2.46 Å, 0 to 2 F at 1.91–2.34 Å, 0 to 2 Mn at 2.77 Å
   O: 2 to 3 Mn at 1.82–2.46 Å, 0 to 1 Mg at 1.93–2.19 Å
   F: 3 Mn at 1.91–2.34 Å
C) P1, 252.6 Å³ per formula unit, energy above the lowest 0 meV/atom; a = 5.657 Å, b = 6.504 Å, c = 6.918 Å, α = 86.2 °, β = 84.0 °, γ = 90.0 °
   Mg: 5 O at 1.95–2.04 Å, 1 F at 2.06 Å
   Mn: 4 to 5 O at 1.81–2.57 Å, 0 to 2 F at 1.95–2.48 Å, 0 to 1 Mn at 2.73 Å
   O: 2 to 3 Mn at 1.81–2.57 Å, 0 to 1 Mg at 1.95–2.04 Å
   F: 3 Mn at 1.95–2.48 Å, 0 to 1 Mg at 2.06 Å

---

MgMnIr2 polymorphs (±3 kJ/mol)

1) I-4m2, 57.3 Å³ per formula unit, energy above the lowest 49.3 kJ/mol; a = 3.777 Å, c = 8.026 Å
   Mg (0.500, 0.500, 0.000): 8 Ir at 2.67–2.76 Å, 4 Mn at 2.76 Å
   Mn (0.500, 0.000, 0.250): 8 Ir at 2.67–2.76 Å, 4 Mg at 2.76 Å
   Ir (0.000, 0.000, 0.000): 4 Mg at 2.67 Å, 4 Ir at 2.76 Å, 4 Mn at 2.76 Å
   Ir (0.000, 0.500, 0.250): 4 Mn at 2.67 Å, 4 Ir at 2.76 Å, 4 Mg at 2.76 Å
2) Fm-3m, 55.9 Å³ per formula unit, energy above the lowest 0.0 kJ/mol; a = 6.071 Å
   Mg (0.500, 0.000, 0.000): 8 Ir at 2.63 Å, 6 Mn at 3.04 Å
   Mn (0.500, 0.500, 0.000): 8 Ir at 2.63 Å, 6 Mg at 3.04 Å
   Ir (0.750, 0.750, 0.250): 4 Mg at 2.63 Å, 4 Mn at 2.63 Å, 6 Ir at 3.04 Å

---

MgMnO3 polymorphs (±7 meV/atom)

A) R-3, 47.9 Å³ per formula unit, energy above the lowest 0 meV/atom
   Mg: 6 O at 2.00–2.17 Å
   Mn: 6 O at 1.89–1.91 Å
   O: 2 Mn at 1.89–1.91 Å, 2 Mg at 2.00–2.17 Å

B) Pnma, 45.1 Å³ per formula unit, energy above the lowest 69 meV/atom
   Mg: 8 O at 2.02–2.56 Å
   Mn: 6 O at 1.88–1.91 Å
   O: 2 Mn at 1.91 Å, 2 Mg at 2.02–2.08 Å
   O: 2 Mn at 1.88 Å, 3 Mg at 2.05–2.56 Å

C) Amm2, 58.0 Å³ per formula unit, energy above the lowest 257 meV/atom
   Mg: 6 O at 2.05–2.14 Å
   Mn: 5 O at 1.73–1.88 Å
   O: 2 Mn at 1.87 Å, 2 Mg at 2.05 Å
   O: 2 Mn at 1.88 Å, 2 Mg at 2.14 Å
   O: 1 Mn at 1.73 Å, 2 Mg at 2.11 Å